Relaxed crystal structure (computed, ±0.03 eV per atom)

### MgV5O12
Space group P1 (No. 1), 18 atoms in the conventional cell
Cell: a = 5.770 Å, b = 6.638 Å, c = 6.723 Å, α = 84.32 °, β = 74.13 °, γ = 74.99 °
Mg ×1 at 0.2411 0.0767 0.9382; neighbours 6 O at 2.03–2.21 Å
V ×1 at 0.2227 0.2041 0.4180; neighbours 4 O at 1.64–1.86 Å
V ×1 at 0.7319 0.3885 0.2194; neighbours 4 O at 1.69–1.74 Å
V ×1 at 0.2420 0.6086 0.8110; neighbours 4 O at 1.63–1.78 Å
V ×1 at 0.7547 0.7822 0.6251; neighbours 4 O at 1.65–1.77 Å
V ×1 at 0.7224 0.9168 0.1016; neighbours 6 O at 1.87–2.13 Å
O ×1 at 0.3822 0.0375 0.1932; neighbours 2 V at 1.84–1.87 Å, 1 Mg at 2.06 Å
O ×1 at 0.2320 0.0748 0.6385; neighbours 1 V at 1.64 Å, 1 Mg at 2.03 Å
O ×1 at 0.8484 0.1807 0.0557; neighbours 2 V at 1.73–2.03 Å, 1 Mg at 2.13 Å
O ×1 at 0.4456 0.3728 0.3652; neighbours 2 V at 1.70–1.86 Å
O ×1 at 0.2500 0.3817 0.9307; neighbours 1 V at 1.63 Å, 1 Mg at 2.03 Å
O ×1 at 0.9276 0.3590 0.3817; neighbours 2 V at 1.74–1.81 Å
O ×1 at 0.0539 0.6360 0.6359; neighbours 2 V at 1.76 Å
O ×1 at 0.7137 0.6250 0.0959; neighbours 2 V at 1.69–1.95 Å
O ×1 at 0.5474 0.6176 0.6765; neighbours 2 V at 1.76 Å
O ×1 at 0.1130 0.8040 0.9812; neighbours 2 V at 1.70–2.13 Å, 1 Mg at 2.09 Å
O ×1 at 0.7684 0.8916 0.3916; neighbours 2 V at 1.65–2.02 Å
O ×1 at 0.6468 0.9605 0.8125; neighbours 2 V at 1.69–2.08 Å, 1 Mg at 2.21 Å
Volume 239.1 Å³ per formula unit, formation energy -44.25 eV per formula unit